Crystal structure (computed, ±0.03 eV per atom)

### Sr2CeZrO6
Space group Pn-3 (No. 201), 40 atoms in the conventional cell, origin choice 2
Cell: a = 8.416 Å
Sr ×2 at 0.2500 0.2500 0.2500; neighbours 12 O at 2.97 Å
Sr ×6 at 0.7500 0.7500 0.2500; neighbours 8 O at 2.51–3.06 Å
Ce ×4 at 0.5000 0.5000 0.5000; neighbours 6 O at 2.22 Å
Zr ×4 at 0.0000 0.0000 0.0000; neighbours 6 O at 2.09 Å
O ×24 at 0.9644 0.0434 0.2424; neighbours 1 Zr at 2.09 Å, 1 Ce at 2.22 Å, 3 Sr at 2.51–3.06 Å
Volume 149.1 Å³ per formula unit, formation energy -35.41 eV per formula unit
Same arrangement of atoms: Sr2SmNbO6, LaEu2NbO6, NdEu2SbO6, Sr2EuBiO6